## Relaxed crystal structure (computed, ±0.7 kcal/mol per atom)

BaGa2GeSe6
Space group P1 (No. 1), 10 atoms in the conventional cell
Cell: a = 6.439 Å, b = 6.503 Å, c = 6.576 Å, α = 99.24 °, β = 101.99 °, γ = 98.98 °
Ba ×1 at 0.0051 0.0002 0.9869; neighbours 12 Se at 3.47–3.97 Å
Ga ×1 at 0.8141 0.5348 0.4035; neighbours 4 Se at 2.38–2.43 Å
Ga ×1 at 0.5479 0.3957 0.8201; neighbours 4 Se at 2.37–2.43 Å
Ge ×1 at 0.3963 0.8236 0.5452; neighbours 4 Se at 2.34–2.36 Å
Se ×1 at 0.2549 0.1375 0.5727; neighbours 1 Ge at 2.36 Å, 1 Ga at 2.43 Å, 2 Ba at 3.60–3.76 Å
Se ×1 at 0.1361 0.5927 0.2645; neighbours 1 Ge at 2.35 Å, 1 Ga at 2.43 Å, 2 Ba at 3.56–3.87 Å
Se ×1 at 0.5832 0.2549 0.1360; neighbours 2 Ga at 2.38 Å, 2 Ba at 3.62–3.69 Å
Se ×1 at 0.7308 0.8853 0.4555; neighbours 1 Ge at 2.34 Å, 1 Ga at 2.41 Å, 2 Ba at 3.47–3.97 Å
Se ×1 at 0.8958 0.4505 0.7468; neighbours 2 Ga at 2.37 Å, 2 Ba at 3.56–3.64 Å
Se ×1 at 0.4513 0.7405 0.8843; neighbours 1 Ge at 2.35 Å, 1 Ga at 2.42 Å, 2 Ba at 3.57–3.68 Å
Volume 260.7 Å³ per formula unit, formation energy -235 kcal/mol

* * *

## Relaxed crystal structures (±1.2 kcal/mol per atom)

### CdCrO4
Space group Cmcm (No. 63), 24 atoms in the conventional cell
Cell: a = 5.669 Å, b = 8.696 Å, c = 6.903 Å
Cr ×4 at 0.0000 0.8652 0.7500; neighbours 4 O at 1.62–1.69 Å
Cd ×4 at 0.0000 0.5000 0.0000; neighbours 6 O at 2.26–2.29 Å
O ×8 at 0.2447 0.0241 0.2500; neighbours 1 Cr at 1.69 Å, 2 Cd at 2.26 Å
O ×8 at 0.0000 0.2405 0.4431; neighbours 1 Cr at 1.62 Å, 1 Cd at 2.29 Å
Volume 85.1 Å³ per formula unit, formation energy −222 kcal/mol

---

### Pr4Fe3RuSi4
Space group P-4m2 (No. 115), 12 atoms in the conventional cell
Cell: a = 4.118 Å, c = 13.593 Å
Pr ×2 at 0.5000 0.0000 0.6622; neighbours 2 Ru at 3.02 Å, 2 Fe at 3.02 Å, 6 Si at 3.08–3.43 Å, 8 Pr at 3.81–4.12 Å
Pr ×2 at 0.5000 0.0000 0.1574; neighbours 4 Fe at 2.97 Å, 6 Si at 3.07–3.46 Å, 8 Pr at 3.81–4.12 Å
Fe ×1 at 0.5000 0.5000 0.0000; neighbours 4 Si at 2.36 Å, 4 Fe at 2.91 Å, 4 Pr at 2.97 Å
Fe ×1 at 0.0000 0.0000 0.5000; neighbours 4 Si at 2.38 Å, 4 Ru at 2.91 Å, 4 Pr at 3.02 Å
Fe ×1 at 0.0000 0.0000 0.0000; neighbours 4 Si at 2.36 Å, 4 Fe at 2.91 Å, 4 Pr at 2.97 Å
Si ×2 at 0.5000 0.0000 0.9149; neighbours 4 Fe at 2.36 Å, 6 Pr at 3.07–3.43 Å
Si ×2 at 0.5000 0.0000 0.4117; neighbours 2 Ru at 2.38 Å, 2 Fe at 2.38 Å, 6 Pr at 3.08–3.46 Å
Ru ×1 at 0.5000 0.5000 0.5000; neighbours 4 Si at 2.38 Å, 4 Fe at 2.91 Å, 4 Pr at 3.02 Å
Volume 230.5 Å³ per formula unit, formation energy −171 kcal/mol

---

### Na2CO3
Space group C2/m (No. 12), 24 atoms in the conventional cell
Cell: a = 8.784 Å, b = 5.253 Å, c = 5.957 Å, β = 103.15 °
Na ×2 at 0.5000 0.5000 0.0000; neighbours 6 O at 2.31 Å
Na ×2 at 0.5000 0.5000 0.5000; neighbours 6 O at 2.27–2.39 Å
Na ×4 at 0.3305 0.0000 0.2585; neighbours 9 O at 2.52–2.84 Å
C ×4 at 0.3364 0.0000 0.7508; neighbours 3 O at 1.28 Å
O ×8 at 0.3987 0.7888 0.7093; neighbours 1 C at 1.29 Å, 5 Na at 2.27–2.84 Å
O ×4 at 0.2128 0.0000 0.8312; neighbours 1 C at 1.28 Å, 5 Na at 2.31–2.69 Å
Volume 66.9 Å³ per formula unit, formation energy −272 kcal/mol

---

### Y2GaPb
Space group Amm2 (No. 38), 8 atoms in the conventional cell
Cell: a = 4.138 Å, b = 4.428 Å, c = 11.125 Å
Y ×2 at 0.5000 0.0000 0.7683; neighbours 3 Ga at 2.96–3.42 Å, 4 Pb at 3.10 Å, 10 Y at 3.73–4.43 Å
Y ×2 at 0.0000 0.0000 0.4897; neighbours 4 Ga at 3.07 Å, 3 Pb at 3.14–3.28 Å, 10 Y at 3.73–4.43 Å
Ga ×2 at 0.5000 0.5000 0.5342; neighbours 2 Pb at 2.83 Å, 7 Y at 2.96–3.42 Å
Pb ×2 at 0.0000 0.5000 0.7077; neighbours 2 Ga at 2.83 Å, 7 Y at 3.10–3.28 Å
Volume 101.9 Å³ per formula unit, formation energy −69 kcal/mol